Relaxed crystal structure (computed, ±1.2 kcal/mol per atom)

### LiVH4P4O14
Space group P1 (No. 1), 24 atoms in the conventional cell
Cell: a = 5.026 Å, b = 7.052 Å, c = 7.268 Å, α = 85.85 °, β = 81.19 °, γ = 70.46 °
Li ×1 at 0.9972 0.4363 0.9945; neighbours 5 O at 1.83–2.40 Å
V ×1 at 0.9996 0.9966 0.0000; neighbours 6 O at 1.91–2.17 Å
P ×1 at 0.6577 0.8194 0.7312; neighbours 4 O at 1.49–1.60 Å
P ×1 at 0.3382 0.1886 0.2661; neighbours 4 O at 1.49–1.59 Å
P ×1 at 0.5990 0.3972 0.7612; neighbours 4 O at 1.46–1.61 Å
P ×1 at 0.4081 0.6086 0.2422; neighbours 4 O at 1.46–1.61 Å
H ×1 at 0.8874 0.2544 0.5190; neighbours 1 O at 0.99 Å
H ×1 at 0.1161 0.7479 0.4826; neighbours 1 O at 0.99 Å
H ×1 at 0.2716 0.0169 0.6387; neighbours 1 O at 1.01 Å
H ×1 at 0.7201 0.9820 0.3579; neighbours 1 O at 1.02 Å
O ×1 at 0.7748 0.8725 0.8901; neighbours 1 P at 1.50 Å, 1 V at 1.93 Å
O ×1 at 0.2070 0.1500 0.1062; neighbours 1 P at 1.50 Å, 1 V at 1.99 Å, 1 Li at 2.11 Å
O ×1 at 0.7842 0.8616 0.5406; neighbours 1 P at 1.49 Å
O ×1 at 0.2122 0.1432 0.4558; neighbours 1 P at 1.49 Å
O ×1 at 0.7992 0.2582 0.8882; neighbours 1 P at 1.52 Å, 1 V at 1.97 Å, 1 Li at 2.09 Å
O ×1 at 0.2154 0.7556 0.1174; neighbours 1 P at 1.52 Å, 1 V at 1.91 Å
O ×1 at 0.7165 0.5531 0.1870; neighbours 1 P at 1.46 Å, 1 Li at 1.85 Å
O ×1 at 0.2917 0.4525 0.8187; neighbours 1 P at 1.46 Å, 1 Li at 1.83 Å
O ×1 at 0.6996 0.5909 0.7600; neighbours 2 P at 1.56–1.61 Å, 1 Li at 2.40 Å
O ×1 at 0.3080 0.4152 0.2407; neighbours 2 P at 1.55–1.61 Å
O ×1 at 0.6799 0.3152 0.5618; neighbours 1 H at 0.99 Å, 1 P at 1.54 Å
O ×1 at 0.3239 0.6851 0.4441; neighbours 1 H at 0.99 Å, 1 P at 1.55 Å
O ×1 at 0.3225 0.9366 0.7568; neighbours 1 H at 1.01 Å, 1 P at 1.60 Å, 1 V at 2.17 Å
O ×1 at 0.6701 0.0626 0.2391; neighbours 1 H at 1.02 Å, 1 P at 1.59 Å, 1 V at 2.17 Å
Volume 239.8 Å³ per formula unit, formation energy -1193 kcal/mol